## Crystal structures of CsNaMg14O15 (calculated, from a machine-learned potential, ±7 meV/atom)

A) Pmm2, 357.3 Å³ per formula unit, energy above the lowest 1 meV/atom
   Cs: 10 O at 2.58–3.89 Å
   Na: 5 O at 2.15–2.43 Å
   Mg: 3 to 6 O at 1.86–2.37 Å
   O: 3 to 6 Mg at 1.86–2.37 Å, 0 to 2 Cs at 2.58–3.89 Å, 0 to 2 Na at 2.15–2.43 Å
B) Pmm2, 319.4 Å³ per formula unit, energy above the lowest 0 meV/atom
   Cs: 13 O at 2.38–3.98 Å
   Na: 6 O at 2.14–2.41 Å
   Mg: 4 to 6 O at 1.89–2.40 Å
   O: 4 to 6 Mg at 1.89–2.40 Å, 0 to 2 Na at 2.14–2.41 Å, 0 to 2 Cs at 2.38–3.98 Å
C) Pmm2, 319.5 Å³ per formula unit, energy above the lowest 32 meV/atom
   Cs: 13 O at 2.38–3.90 Å
   Na: 6 O at 2.10–2.34 Å
   Mg: 4 to 6 O at 1.88–2.32 Å
   O: 4 to 6 Mg at 1.88–2.32 Å, 0 to 2 Na at 2.10–2.34 Å, 0 to 2 Cs at 2.38–3.90 Å

* * *

## Relaxed crystal structure (±0.03 eV/atom)

### CsNaO3
Space group Pm-3m (No. 221), 5 atoms in the conventional cell
Cell: a = 4.364 Å
Cs ×1 at 0.5000 0.5000 0.5000; neighbours 6 O at 2.18 Å
Na ×1 at 0.0000 0.0000 0.0000
O ×3 at 0.5000 0.5000 0.0000; neighbours 2 Cs at 2.18 Å
Volume 83.1 Å³ per formula unit, formation energy 0.133 eV/atom